# Relaxed crystal structures (computed, from a machine-learned potential, ±0.05 eV per atom)

CH2O
Space group Pbcn (No. 60), 80 atoms in the conventional cell
Cell: a = 8.040 Å, b = 10.414 Å, c = 7.368 Å
H ×8 at 0.4902 0.7371 0.5570; neighbours 1 C at 1.09 Å
H ×8 at 0.8060 0.3920 0.9484; neighbours 1 C at 1.09 Å
H ×8 at 0.1406 0.1100 0.2139; neighbours 1 C at 1.09 Å
H ×8 at 0.3618 0.5970 0.5265; neighbours 1 C at 1.09 Å
H ×8 at 0.4567 0.0589 0.6383; neighbours 1 C at 1.09 Å
C ×4 at 0.0000 0.4993 0.7500; neighbours 2 H at 1.09 Å, 2 O at 1.41 Å
C ×8 at 0.2689 0.8625 0.6880; neighbours 2 H at 1.09 Å, 2 O at 1.40–1.42 Å
C ×8 at 0.9099 0.8334 0.3767; neighbours 2 H at 1.09 Å, 2 O at 1.40 Å
O ×4 at 0.5000 0.5942 0.7500; neighbours 2 C at 1.40 Å
O ×8 at 0.6309 0.0756 0.1804; neighbours 2 C at 1.41 Å
O ×8 at 0.7738 0.7712 0.2933; neighbours 2 C at 1.40 Å
Volume 30.8 Å³ per formula unit, formation energy -2.13 eV per formula unit

C2H4O
Space group P1 (No. 1), 49 atoms in the conventional cell
Cell: a = 4.391 Å, b = 4.780 Å, c = 20.187 Å, α = 86.87 °, β = 86.26 °, γ = 63.20 °
H ×1 at 0.0902 0.1298 0.5925; neighbours 1 C at 1.10 Å
H ×1 at 0.0779 0.9635 0.4879; neighbours 1 C at 1.09 Å
H ×1 at 0.9434 0.1716 0.8566; neighbours 1 C at 1.10 Å
H ×1 at 0.8144 0.9196 0.3115; neighbours 1 C at 1.10 Å
H ×1 at 0.5963 0.8112 0.4113; neighbours 1 C at 1.10 Å
H ×1 at 0.4383 0.2078 0.6062; neighbours 1 C at 1.09 Å
H ×1 at 0.4206 0.0909 0.2715; neighbours 1 C at 1.10 Å
H ×1 at 0.6720 0.0716 0.8126; neighbours 1 C at 1.10 Å
H ×1 at 0.4966 0.6082 0.5470; neighbours 1 C at 1.09 Å
H ×1 at 0.8329 0.4321 0.3049; neighbours 1 C at 1.10 Å
H ×1 at 0.4027 0.8437 0.1685; neighbours 1 C at 1.10 Å
H ×1 at 0.2055 0.9319 0.3721; neighbours 1 C at 1.10 Å
H ×1 at 0.8425 0.6899 0.5603; neighbours 1 C at 1.10 Å
H ×1 at 0.4006 0.1726 0.9174; neighbours 1 C at 1.10 Å
H ×1 at 0.7026 0.9208 0.1184; neighbours 1 C at 1.10 Å
H ×1 at 0.0216 0.6634 0.6589; neighbours 1 C at 1.09 Å
H ×1 at 0.1184 0.9891 0.0672; neighbours 1 C at 1.10 Å
H ×1 at 0.4735 0.9632 0.0165; neighbours 1 C at 1.10 Å
H ×1 at 0.9818 0.2050 0.7246; neighbours 1 C at 1.10 Å
H ×1 at 0.1216 0.4445 0.7651; neighbours 1 C at 1.10 Å
H ×1 at 0.1730 0.5331 0.8738; neighbours 1 C at 1.10 Å
H ×1 at 0.1487 0.5204 0.0095; neighbours 1 C at 1.10 Å
H ×1 at 0.1445 0.3675 0.1409; neighbours 1 C at 1.09 Å
H ×1 at 0.0065 0.6190 0.2090; neighbours 1 C at 1.10 Å
H ×1 at 0.4389 0.6034 0.2650; neighbours 1 C at 1.09 Å
H ×1 at 0.0248 0.8725 0.9616; neighbours 1 C at 1.10 Å
H ×1 at 0.9188 0.3507 0.4559; neighbours 1 C at 1.09 Å
H ×1 at 0.6470 0.9118 0.7052; neighbours 1 C at 1.10 Å
C ×1 at 0.3507 0.0127 0.4014; neighbours 2 H at 1.10 Å, 1 O at 1.42 Å, 1 C at 1.50 Å
C ×1 at 0.2396 0.6841 0.9867; neighbours 2 H at 1.10 Å, 1 O at 1.42 Å, 1 C at 1.50 Å
C ×1 at 0.3496 0.0828 0.5749; neighbours 2 H at 1.09 Å, 1 O at 1.42 Å, 1 C at 1.52 Å
C ×1 at 0.6355 0.7342 0.1366; neighbours 2 H at 1.10 Å, 1 O at 1.42 Å, 1 C at 1.51 Å
C ×1 at 0.6722 0.3851 0.2723; neighbours 2 H at 1.09 Å, 1 O at 1.41 Å, 1 C at 1.51 Å
C ×1 at 0.9283 0.4952 0.1750; neighbours 2 H at 1.09 Å, 1 O at 1.42 Å, 1 C at 1.51 Å
C ×1 at 0.5848 0.7331 0.5785; neighbours 2 H at 1.09 Å, 1 O at 1.42 Å, 1 C at 1.52 Å
C ×1 at 0.9021 0.4402 0.7432; neighbours 2 H at 1.10 Å, 1 O at 1.42 Å, 1 C at 1.50 Å
C ×1 at 0.6878 0.2634 0.8372; neighbours 2 H at 1.10 Å, 1 O at 1.42 Å, 1 C at 1.50 Å
C ×1 at 0.3479 0.8266 0.0394; neighbours 2 H at 1.10 Å, 1 O at 1.42 Å, 1 C at 1.50 Å
C ×1 at 0.7927 0.6752 0.6862; neighbours 2 H at 1.09 Å, 1 O at 1.42 Å, 1 C at 1.50 Å
C ×1 at 0.1532 0.1378 0.4656; neighbours 2 H at 1.09 Å, 1 O at 1.42 Å, 1 C at 1.50 Å
C ×1 at 0.5813 0.1385 0.3041; neighbours 2 H at 1.10 Å, 1 O at 1.41 Å, 1 C at 1.51 Å
C ×1 at 0.4222 0.3747 0.8934; neighbours 2 H at 1.10 Å, 1 O at 1.42 Å, 1 C at 1.50 Å
O ×1 at 0.5141 0.5309 0.9401; neighbours 2 C at 1.42 Å
O ×1 at 0.5933 0.6034 0.6436; neighbours 2 C at 1.42 Å
O ×1 at 0.8499 0.2697 0.2111; neighbours 2 C at 1.41 Å
O ×1 at 0.4069 0.2501 0.3656; neighbours 2 C at 1.41 Å
O ×1 at 0.3529 0.2040 0.5092; neighbours 2 C at 1.42 Å
O ×1 at 0.6287 0.5161 0.7913; neighbours 2 C at 1.42 Å
O ×1 at 0.5738 0.5916 0.0826; neighbours 2 C at 1.42 Å
Volume 53.9 Å³ per formula unit, formation energy -2.46 eV per formula unit

C2HO2
Space group Pm (No. 6), 40 atoms in the conventional cell
Cell: a = 6.136 Å, b = 10.189 Å, c = 6.143 Å, β = 90.07 °
H ×1 at 0.2092 0.5000 0.2771; neighbours 1 O at 1.01 Å
H ×1 at 0.7206 0.5000 0.7048; neighbours 1 O at 1.01 Å
H ×2 at 0.7959 0.2502 0.7249; neighbours 1 O at 1.01 Å
H ×2 at 0.2251 0.2498 0.2136; neighbours 1 O at 1.01 Å
H ×1 at 0.7715 0.0000 0.7923; neighbours 1 O at 1.01 Å
H ×1 at 0.2004 0.0000 0.2814; neighbours 1 O at 1.01 Å
C ×1 at 0.8990 0.5000 0.3029; neighbours 1 O at 1.29 Å, 2 C at 1.40–1.46 Å
C ×1 at 0.8116 0.5000 0.0817; neighbours 1 O at 1.22 Å, 2 C at 1.46–1.50 Å
C ×1 at 0.6893 0.5000 0.3937; neighbours 1 O at 1.29 Å, 2 C at 1.40–1.46 Å
C ×1 at 0.5871 0.5000 0.1794; neighbours 1 O at 1.23 Å, 2 C at 1.46–1.50 Å
C ×2 at 0.3211 0.2499 0.5925; neighbours 1 O at 1.23 Å, 2 C at 1.46–1.50 Å
C ×2 at 0.4193 0.2493 0.8166; neighbours 1 O at 1.22 Å, 2 C at 1.46–1.50 Å
C ×2 at 0.1980 0.2498 0.9040; neighbours 1 O at 1.29 Å, 2 C at 1.40–1.46 Å
C ×2 at 0.1068 0.2503 0.6943; neighbours 1 O at 1.29 Å, 2 C at 1.40–1.46 Å
C ×1 at 0.8892 0.0000 0.3115; neighbours 1 O at 1.29 Å, 2 C at 1.40–1.46 Å
C ×1 at 0.7981 0.0000 0.1018; neighbours 1 O at 1.29 Å, 2 C at 1.40–1.46 Å
C ×1 at 0.6749 0.0000 0.4133; neighbours 1 O at 1.23 Å, 2 C at 1.46–1.50 Å
C ×1 at 0.5768 0.0000 0.1891; neighbours 1 O at 1.22 Å, 2 C at 1.46–1.50 Å
O ×1 at 0.8893 0.5000 0.8981; neighbours 1 C at 1.22 Å
O ×1 at 0.4009 0.5000 0.1072; neighbours 1 C at 1.23 Å
O ×1 at 0.6059 0.5000 0.5870; neighbours 1 H at 1.01 Å, 1 C at 1.29 Å
O ×1 at 0.0907 0.5000 0.3907; neighbours 1 H at 1.01 Å, 1 C at 1.29 Å
O ×2 at 0.9135 0.2508 0.6103; neighbours 1 H at 1.01 Å, 1 C at 1.29 Å
O ×2 at 0.3928 0.2503 0.4064; neighbours 1 C at 1.23 Å
O ×2 at 0.6034 0.2489 0.8938; neighbours 1 C at 1.22 Å
O ×2 at 0.1107 0.2498 0.0954; neighbours 1 H at 1.01 Å, 1 C at 1.29 Å
O ×1 at 0.8858 0.0000 0.9105; neighbours 1 H at 1.01 Å, 1 C at 1.29 Å
O ×1 at 0.6034 0.0000 0.5994; neighbours 1 C at 1.23 Å
O ×1 at 0.3927 0.0000 0.1117; neighbours 1 C at 1.22 Å
O ×1 at 0.0825 0.0000 0.3957; neighbours 1 H at 1.01 Å, 1 C at 1.29 Å
Volume 48.0 Å³ per formula unit, formation energy -3.28 eV per formula unit

CH2O
Space group C222_1 (No. 20), 32 atoms in the conventional cell
Cell: a = 3.939 Å, b = 8.127 Å, c = 7.572 Å
H ×8 at 0.2944 0.0943 0.0596; neighbours 1 C at 1.09 Å
H ×8 at 0.1914 0.2575 0.3147; neighbours 1 C at 1.09 Å
C ×4 at 0.0000 0.3336 0.2500; neighbours 2 H at 1.09 Å, 2 O at 1.40 Å
C ×4 at 0.4559 0.0000 0.0000; neighbours 2 H at 1.09 Å, 2 O at 1.41 Å
O ×8 at 0.8250 0.4288 0.3749; neighbours 2 C at 1.40 Å
Volume 30.3 Å³ per formula unit, formation energy -2.11 eV per formula unit

# Relaxed crystal structure (±1.2 kcal/mol per atom)

### C10H22O3
Space group P1 (No. 1), 140 atoms in the conventional cell
Cell: a = 10.543 Å, b = 10.547 Å, c = 13.164 Å, α = 105.02 °, β = 105.02 °, γ = 109.65 °
H: neighbours 0 to 1 C at 1.08–1.10 Å, 0 to 1 O at 0.97 Å, 0 to 1 H at 0.74 Å
C: neighbours 0 to 1 O at 1.21–1.46 Å, 0 to 3 C at 1.33–1.53 Å, 0 to 3 H at 1.08–1.10 Å
O: neighbours 0 to 1 H at 0.97 Å, 1 C at 1.21–1.46 Å
Volume 307.8 Å³ per formula unit, formation energy -151 kcal/mol